# Crystal structures (calculated, machine-learned potential, ±0.07 eV per atom)

Hf2MoPt
Space group P4/mmm (No. 123), 4 atoms in the conventional cell
Cell: a = 4.579 Å, c = 3.370 Å
Hf ×2 at 0.5000 0.0000 0.0000; neighbours 4 Pt at 2.84 Å, 4 Mo at 2.84 Å, 6 Hf at 3.24–3.37 Å
Mo ×1 at 0.0000 0.0000 0.5000; neighbours 8 Hf at 2.84 Å, 4 Pt at 3.24 Å, 2 Mo at 3.37 Å
Pt ×1 at 0.5000 0.5000 0.5000; neighbours 8 Hf at 2.84 Å, 4 Mo at 3.24 Å, 2 Pt at 3.37 Å
Volume 70.6 Å³ per formula unit, formation energy -2.52 eV per formula unit

LiMg6AlO8
Space group P4/mmm (No. 123), 16 atoms in the conventional cell
Cell: a = 4.125 Å, c = 8.358 Å
Li ×1 at 0.5000 0.5000 0.5000; neighbours 6 O at 2.06–2.36 Å
Mg ×1 at 0.0000 0.0000 0.0000; neighbours 6 O at 2.06 Å
Mg ×1 at 0.0000 0.0000 0.5000; neighbours 6 O at 2.06–2.12 Å
Mg ×4 at 0.5000 0.0000 0.2604; neighbours 6 O at 2.00–2.18 Å
Al ×1 at 0.5000 0.5000 0.0000; neighbours 6 O at 1.82–2.06 Å
O ×2 at 0.5000 0.5000 0.2180; neighbours 1 Al at 1.82 Å, 4 Mg at 2.09 Å, 1 Li at 2.36 Å
O ×2 at 0.0000 0.0000 0.2469; neighbours 6 Mg at 2.06–2.12 Å
O ×2 at 0.5000 0.0000 0.0000; neighbours 2 Al at 2.06 Å, 4 Mg at 2.06–2.18 Å
O ×2 at 0.5000 0.0000 0.5000; neighbours 4 Mg at 2.00–2.06 Å, 2 Li at 2.06 Å
Volume 142.2 Å³ per formula unit, formation energy -49.08 eV per formula unit

PaSb2
Space group P4/nmm (No. 129), 6 atoms in the conventional cell, origin choice 2
Cell: a = 4.269 Å, c = 8.776 Å
Pa ×2 at 0.7500 0.7500 0.7257; neighbours 9 Sb at 3.12–3.22 Å, 8 Pa at 4.27–4.98 Å
Sb ×2 at 0.7500 0.7500 0.3650; neighbours 5 Pa at 3.12–3.17 Å
Sb ×2 at 0.7500 0.2500 0.0000; neighbours 4 Sb at 3.02 Å, 4 Pa at 3.22 Å
Volume 80.0 Å³ per formula unit, formation energy -2.24 eV per formula unit